## Polymorphs of SrMg6Cd (calculated, ±1.2 kcal/mol)

A) Pm, 204.9 Å³ per formula unit, energy above the lowest 1.9 kcal/mol
   Sr: 2 Cd at 3.38 Å, 12 Mg at 3.39–3.96 Å
   Mg: 8 Mg at 3.08–3.18 Å, 2 Cd at 3.11–3.26 Å, 2 Sr at 3.56–3.77 Å
   Mg: 1 Cd at 3.11 Å, 8 Mg at 3.12–3.27 Å, 2 Sr at 3.48–3.64 Å
   Mg: 6 Mg at 3.03–3.11 Å, 2 Cd at 3.06 Å, 2 Sr at 3.42 Å
   Mg: 8 Mg at 3.04–3.48 Å, 2 Cd at 3.06 Å
   Mg: 8 Mg at 3.08–3.48 Å, 2 Sr at 3.39 Å
   Mg: 4 Mg at 3.03–3.27 Å, 2 Cd at 3.36 Å, 4 Sr at 3.55–3.96 Å
   Cd: 9 Mg at 3.06–3.36 Å, 2 Sr at 3.38 Å

B) Pm, 207.0 Å³ per formula unit, energy above the lowest 0.0 kcal/mol
   Sr: 12 Mg at 3.43–3.83 Å, 2 Cd at 3.45 Å
   Mg: 2 Cd at 3.04 Å, 8 Mg at 3.05–3.34 Å, 2 Sr at 3.60–3.83 Å
   Mg: 2 Cd at 3.02 Å, 7 Mg at 3.07–3.34 Å, 2 Sr at 3.43–3.47 Å
   Mg: 9 Mg at 3.14–3.34 Å, 2 Sr at 3.50–3.63 Å
   Mg: 1 Cd at 2.96 Å, 7 Mg at 3.05–3.35 Å, 2 Sr at 3.48 Å
   Mg: 2 Cd at 3.03–3.12 Å, 8 Mg at 3.07–3.35 Å
   Mg: 1 Cd at 2.95 Å, 5 Mg at 3.09–3.31 Å, 4 Sr at 3.67–3.83 Å
   Cd: 8 Mg at 2.95–3.12 Å, 2 Sr at 3.45 Å

* * *

## Polymorphs of SrMg6CdO8 (±10 kJ/mol)

1) P4/mmm, 175.7 Å³ per formula unit, energy above the lowest 0.0 kJ/mol; a = 4.475 Å, c = 8.773 Å
   Sr: 6 O at 2.24–2.40 Å
   Mg: 6 O at 1.98–2.35 Å
   Cd: 6 O at 2.24–2.35 Å
   O: 2 to 6 Mg at 1.98–2.35 Å, 0 to 2 Sr at 2.24–2.40 Å, 0 to 2 Cd at 2.24–2.35 Å
2) P4/mmm, 177.4 Å³ per formula unit, energy above the lowest 93.9 kJ/mol; a = 4.479 Å, c = 8.840 Å
   Sr: 6 O at 2.24–2.29 Å
   Mg: 6 O at 2.14–2.28 Å
   Cd: 6 O at 2.13–2.24 Å
   O: 0 to 2 Cd at 2.13–2.24 Å, 4 to 6 Mg at 2.14–2.28 Å, 0 to 2 Sr at 2.24–2.29 Å

* * *

## Polymorphs of SrMg6CrO8

A) P4/mmm, 170.4 Å³ per formula unit, energy above the lowest 10.5 kJ/mol; a = 4.452 Å, c = 8.596 Å
   Sr: 6 O at 2.23–2.33 Å
   Mg: 6 O at 2.06–2.24 Å
   Cr: 6 O at 1.97–2.23 Å
   O: 0 to 2 Cr at 1.97–2.23 Å, 4 to 6 Mg at 2.06–2.24 Å, 0 to 2 Sr at 2.23–2.33 Å

B) P4/mmm, 169.4 Å³ per formula unit, energy above the lowest 0.0 kJ/mol; a = 4.452 Å, c = 8.548 Å
   Sr: 6 O at 2.23–2.34 Å
   Mg: 6 O at 1.94–2.23 Å
   Cr: 6 O at 2.15–2.23 Å
   O: 2 to 6 Mg at 1.94–2.23 Å, 0 to 2 Sr at 2.23–2.34 Å, 0 to 2 Cr at 2.15–2.23 Å

* * *

## Polymorphs of SrMg6Cu (±1.2 kcal/mol)

A) Amm2, 198.3 Å³ per formula unit, relative energy 1.0 kcal/mol; a = 4.775 Å, b = 6.247 Å, c = 13.295 Å
   Sr (0.500, 0.500, 0.209): 14 Mg at 3.28–4.13 Å, 2 Cu at 3.37 Å, 2 Sr at 4.77 Å
   Mg (0.000, 0.748, 0.056): 1 Cu at 2.72 Å, 6 Mg at 2.94–3.14 Å, 2 Sr at 3.50 Å
   Mg (0.000, 0.000, 0.304): 6 Mg at 3.29 Å, 2 Cu at 3.32 Å, 4 Sr at 4.13 Å
   Mg (0.500, 0.250, 0.427): 2 Cu at 2.90 Å, 7 Mg at 2.94–3.29 Å, 2 Sr at 3.29–4.06 Å
   Mg (0.500, 0.000, 0.134): 8 Mg at 3.04–3.29 Å, 2 Sr at 3.28 Å
   Cu (0.000, 0.500, 0.388): 8 Mg at 2.72–3.32 Å, 2 Sr at 3.37 Å

B) Amm2, 200.2 Å³ per formula unit, relative energy 0.0 kcal/mol; a = 4.907 Å, b = 6.035 Å, c = 13.519 Å
   Sr (0.000, 0.500, 0.203): 2 Cu at 3.31 Å, 14 Mg at 3.33–4.07 Å
   Mg (0.000, 0.243, 0.440): 1 Cu at 2.67 Å, 8 Mg at 2.94–3.49 Å, 2 Sr at 3.56–3.84 Å
   Mg (0.500, 0.759, 0.077): 2 Cu at 2.87 Å, 6 Mg at 2.91–3.26 Å, 2 Sr at 3.37 Å
   Mg (0.500, 0.000, 0.293): 8 Mg at 3.19–3.49 Å, 4 Sr at 4.07 Å
   Mg (0.500, 0.500, 0.370): 8 Mg at 3.05–3.19 Å, 2 Sr at 3.33 Å
   Cu (0.000, 0.000, 0.102): 6 Mg at 2.67–2.87 Å, 2 Sr at 3.31 Å